## Mixtures of solids and their lowest-energy products at 0 K (calculated, from a machine-learned potential)

SiBr4 + AgBr: no products of lower energy found

Pr2S3 + Co: no products of lower energy found

DyF3 + PdF4: no products of lower energy found